# Relaxed crystal structures (calculated, from a machine-learned potential, ±3 kJ/mol per atom)

ZnGaNO
Space group P1 (No. 1), 32 atoms in the conventional cell
Cell: a = 6.447 Å, b = 6.452 Å, c = 10.359 Å, α = 89.97 °, β = 89.88 °, γ = 60.13 °
Zn ×1 at 0.6708 0.1583 0.7380; neighbours 3 O at 1.92–2.15 Å, 1 N at 1.92 Å
Zn ×1 at 0.1670 0.1670 0.7332; neighbours 4 O at 1.91–2.16 Å
Zn ×1 at 0.8357 0.3388 0.4908; neighbours 2 N at 1.93–1.95 Å, 2 O at 2.00–2.17 Å
Zn ×1 at 0.1585 0.6711 0.7334; neighbours 3 O at 1.91–2.20 Å, 1 N at 1.92 Å
Zn ×1 at 0.8301 0.3417 0.0007; neighbours 3 O at 1.98–2.05 Å, 1 N at 1.99 Å
Zn ×1 at 0.3331 0.8315 0.4903; neighbours 3 N at 1.94–1.96 Å, 1 O at 2.18 Å
Zn ×1 at 0.6620 0.1620 0.2539; neighbours 2 O at 1.99–2.08 Å, 2 N at 2.02 Å
Zn ×1 at 0.3241 0.3387 0.4951; neighbours 2 N at 1.94–1.96 Å, 2 O at 2.02–2.12 Å
Ga ×1 at 0.3342 0.3296 0.0057; neighbours 1 N at 1.86 Å, 3 O at 1.92–1.98 Å
Ga ×1 at 0.6699 0.6731 0.7471; neighbours 2 N at 1.87–1.94 Å, 2 O at 1.87 Å
Ga ×1 at 0.3448 0.8297 0.0031; neighbours 2 N at 1.89–1.91 Å, 2 O at 1.95–1.99 Å
Ga ×1 at 0.6653 0.6755 0.2547; neighbours 3 N at 1.86–2.00 Å, 1 O at 1.99 Å
Ga ×1 at 0.1635 0.6674 0.2546; neighbours 4 N at 1.89–2.00 Å
Ga ×1 at 0.1743 0.1649 0.2600; neighbours 3 N at 1.86–2.01 Å, 1 O at 2.00 Å
Ga ×1 at 0.8266 0.8288 0.0045; neighbours 2 N at 1.86–1.92 Å, 2 O at 1.95–2.01 Å
Ga ×1 at 0.8367 0.8232 0.4963; neighbours 3 N at 1.89–1.95 Å, 1 O at 1.92 Å
N ×1 at 0.8273 0.8291 0.6841; neighbours 2 Ga at 1.87–1.95 Å, 2 Zn at 1.92 Å
N ×1 at 0.1670 0.1646 0.4394; neighbours 1 Ga at 1.86 Å, 3 Zn at 1.93 Å
N ×1 at 0.6682 0.6719 0.4347; neighbours 2 Ga at 1.86–1.90 Å, 2 Zn at 1.95 Å
N ×1 at 0.3229 0.3395 0.1853; neighbours 3 Ga at 1.86–1.97 Å, 1 Zn at 2.03 Å
N ×1 at 0.8390 0.8256 0.1843; neighbours 3 Ga at 1.86–1.96 Å, 1 Zn at 2.02 Å
N ×1 at 0.1569 0.6720 0.4366; neighbours 2 Ga at 1.89 Å, 2 Zn at 1.96 Å
N ×1 at 0.6626 0.6752 0.9346; neighbours 3 Ga at 1.91–1.94 Å, 1 Zn at 1.99 Å
N ×1 at 0.3320 0.8342 0.1853; neighbours 4 Ga at 1.89–2.01 Å
O ×1 at 0.3356 0.3349 0.6992; neighbours 4 Zn at 1.91–2.12 Å
O ×1 at 0.1804 0.1589 0.9419; neighbours 2 Ga at 1.93–1.95 Å, 2 Zn at 2.05–2.16 Å
O ×1 at 0.6727 0.1539 0.4455; neighbours 1 Ga at 1.92 Å, 3 Zn at 1.99–2.02 Å
O ×1 at 0.3465 0.8252 0.7007; neighbours 1 Ga at 1.87 Å, 3 Zn at 1.94–2.18 Å
O ×1 at 0.1689 0.6657 0.9453; neighbours 3 Ga at 1.98–2.01 Å, 1 Zn at 2.20 Å
O ×1 at 0.8398 0.3390 0.1918; neighbours 2 Zn at 1.98–2.08 Å, 2 Ga at 1.99 Å
O ×1 at 0.6600 0.1607 0.9459; neighbours 2 Ga at 1.92–1.95 Å, 2 Zn at 2.04–2.15 Å
O ×1 at 0.8237 0.3482 0.6998; neighbours 1 Ga at 1.88 Å, 3 Zn at 1.95–2.17 Å
Volume 46.7 Å³ per formula unit, formation energy -447 kJ/mol

ZnGaNO
Space group Pmc2_1 (No. 26), 8 atoms in the conventional cell
Cell: a = 3.223 Å, b = 5.547 Å, c = 5.216 Å
Zn ×2 at 0.0000 0.1740 0.4913; neighbours 2 N at 1.96 Å, 2 O at 2.04–2.08 Å
Ga ×2 at 0.5000 0.3483 0.0059; neighbours 2 N at 1.88 Å, 2 O at 1.96 Å
N ×2 at 0.5000 0.3375 0.3668; neighbours 2 Ga at 1.88 Å, 2 Zn at 1.96 Å
O ×2 at 0.0000 0.1805 0.8900; neighbours 2 Ga at 1.96 Å, 2 Zn at 2.04–2.08 Å
Volume 46.6 Å³ per formula unit, formation energy -453 kJ/mol